## Relaxed crystal structures (calculated, machine-learned potential, ±0.05 eV per atom)

Si
Space group R-3 (No. 148), 24 atoms in the conventional cell
Cell: a = 9.370 Å, c = 5.613 Å
Si ×18 at 0.9335 0.5646 0.0879; neighbours 4 Si at 2.35–2.37 Å
Si ×6 at 0.6667 0.3333 0.0475; neighbours 4 Si at 2.36–2.40 Å
Volume 17.8 Å³ per formula unit, formation energy 0.17 eV per formula unit
Same arrangement of atoms: Ge

---

Si
Space group C2/c (No. 15), 164 atoms in the conventional cell
Cell: a = 25.292 Å, b = 15.083 Å, c = 9.822 Å, β = 94.32 °
Si ×8 at 0.9460 0.5991 0.1010; neighbours 4 Si at 2.32–2.42 Å
Si ×8 at 0.8612 0.5401 0.1063; neighbours 4 Si at 2.32–2.34 Å
Si ×8 at 0.8665 0.4096 0.2336; neighbours 4 Si at 2.33–2.36 Å
Si ×8 at 0.8311 0.2846 0.1189; neighbours 4 Si at 2.34–2.37 Å
Si ×8 at 0.0508 0.3945 0.1401; neighbours 4 Si at 2.36–2.38 Å
Si ×8 at 0.9344 0.1108 0.9929; neighbours 4 Si at 2.36–2.37 Å
Si ×8 at 0.8944 0.1754 0.1781; neighbours 4 Si at 2.34–2.36 Å
Si ×8 at 0.0249 0.1518 0.9946; neighbours 4 Si at 2.34–2.37 Å
Si ×8 at 0.9632 0.2429 0.3128; neighbours 4 Si at 2.31–2.37 Å
Si ×8 at 0.2666 0.3819 0.0961; neighbours 4 Si at 2.33–2.39 Å
Si ×8 at 0.1888 0.4635 0.1036; neighbours 4 Si at 2.33–2.35 Å
Si ×8 at 0.8063 0.5928 0.2669; neighbours 4 Si at 2.32–2.36 Å
Si ×8 at 0.8236 0.7264 0.3788; neighbours 4 Si at 2.32–2.36 Å
Si ×8 at 0.2442 0.2695 0.2537; neighbours 4 Si at 2.36–2.39 Å
Si ×8 at 0.7268 0.6332 0.1417; neighbours 4 Si at 2.36 Å
Si ×8 at 0.9594 0.7474 0.1825; neighbours 4 Si at 2.36–2.39 Å
Si ×8 at 0.8919 0.8160 0.3031; neighbours 4 Si at 2.36–2.39 Å
Si ×8 at 0.4089 0.4596 0.9980; neighbours 4 Si at 2.34–2.37 Å
Si ×8 at 0.3515 0.4340 0.1745; neighbours 4 Si at 2.35–2.37 Å
Si ×8 at 0.3528 0.5665 0.3014; neighbours 4 Si at 2.34–2.36 Å
Si ×4 at 0.0000 0.5020 0.2500; neighbours 4 Si at 2.38–2.42 Å
Volume 22.8 Å³ per formula unit, formation energy 0.19 eV per formula unit

---

Si
Space group Fd-3m (No. 227), 8 atoms in the conventional cell, origin choice 2
Cell: a = 5.418 Å
Si ×8 at 0.6250 0.6250 0.1250; neighbours 4 Si at 2.35 Å
Volume 19.9 Å³ per formula unit, formation energy 0.00 eV per formula unit
Same arrangement of atoms: Sn, Ge, Pb

---

Si
Space group I-43m (No. 217), 46 atoms in the conventional cell
Cell: a = 10.018 Å
Si ×24 at 0.8566 0.4154 0.5846; neighbours 4 Si at 2.33–2.40 Å
Si ×2 at 0.0000 0.0000 0.0000; neighbours 4 Si at 2.35 Å
Si ×8 at 0.6357 0.3643 0.6357; neighbours 4 Si at 2.33–2.35 Å
Si ×12 at 0.5000 0.0000 0.7500; neighbours 4 Si at 2.35 Å
Volume 21.9 Å³ per formula unit, formation energy 0.13 eV per formula unit

---

Si
Space group I4/mmm (No. 139), 2 atoms in the conventional cell
Cell: a = 3.302 Å, c = 2.627 Å
Si ×2 at 0.0000 0.0000 0.0000; neighbours 2 Si at 2.63 Å
Volume 14.3 Å³ per formula unit, formation energy 0.59 eV per formula unit

---

SmSi
Space group Pnma (No. 62), 8 atoms in the conventional cell
Cell: a = 8.033 Å, b = 3.882 Å, c = 5.774 Å
Sm ×4 at 0.1791 0.7500 0.1142; neighbours 7 Si at 3.00–3.17 Å, 10 Sm at 3.66–4.31 Å
Si ×4 at 0.0356 0.7500 0.6227; neighbours 2 Si at 2.47 Å, 7 Sm at 3.00–3.17 Å
Volume 45.0 Å³ per formula unit, formation energy −1.71 eV per formula unit

---

Sm5Si3
Space group P6_3/mcm (No. 193), 16 atoms in the conventional cell
Cell: a = 8.599 Å, c = 6.413 Å
Sm ×4 at 0.6667 0.3333 0.5000; neighbours 6 Si at 3.10 Å, 8 Sm at 3.21–3.65 Å
Sm ×6 at 0.7486 0.7486 0.2500; neighbours 5 Si at 2.95–3.42 Å, 10 Sm at 3.65–3.87 Å
Si ×6 at 0.3912 0.3912 0.2500; neighbours 9 Sm at 2.95–3.42 Å
Volume 205.3 Å³ per formula unit, formation energy −5.51 eV per formula unit
Same arrangement of atoms: Tb5Tl3, Ho5In3, Yb5Pt3, Ho5Si3

---

Sm5Si4
Space group Pnma (No. 62), 36 atoms in the conventional cell
Cell: a = 7.524 Å, b = 14.863 Å, c = 7.790 Å
Sm ×4 at 0.3582 0.7500 0.4902; neighbours 6 Si at 2.97–3.33 Å, 8 Sm at 3.44–3.61 Å
Sm ×8 at 0.8149 0.1221 0.1801; neighbours 6 Si at 2.90–3.07 Å, 10 Sm at 3.44–4.10 Å
Sm ×8 at 0.9690 0.4021 0.6834; neighbours 7 Si at 3.08–3.78 Å, 11 Sm at 3.54–4.52 Å
Si ×4 at 0.0209 0.2500 0.4014; neighbours 1 Si at 2.47 Å, 8 Sm at 2.97–3.33 Å
Si ×8 at 0.6413 0.0401 0.4732; neighbours 1 Si at 2.47 Å, 8 Sm at 2.90–3.78 Å
Si ×4 at 0.7549 0.2500 0.8768; neighbours 1 Si at 2.47 Å, 8 Sm at 2.98–3.16 Å
Volume 217.8 Å³ per formula unit, formation energy −7.21 eV per formula unit

* * *

## Relaxed crystal structures (±0.05 eV/atom)

SiSn3
Space group Fmm2 (No. 42), 16 atoms in the conventional cell
Cell: a = 5.590 Å, b = 11.032 Å, c = 6.219 Å
Si ×4 at 0.5000 0.5000 0.3853
Sn ×8 at 0.5000 0.7927 0.6481
Sn ×4 at 0.5000 0.5000 0.8193
Volume 95.9 Å³ per formula unit, formation energy 0.187 eV/atom

SiSn
Space group F-43m (No. 216), 8 atoms in the conventional cell
Cell: a = 5.964 Å
Si ×4 at 0.0000 0.0000 0.0000
Sn ×4 at 0.7500 0.2500 0.7500
Volume 53.0 Å³ per formula unit, formation energy 0.137 eV/atom
Same arrangement of atoms: AgSe, VN, ZrH, GaN

SiSn3
Space group Pm-3m (No. 221), 4 atoms in the conventional cell
Cell: a = 4.571 Å
Si ×1 at 0.0000 0.0000 0.0000
Sn ×3 at 0.0000 0.5000 0.5000
Volume 95.5 Å³ per formula unit, formation energy 0.355 eV/atom
Same arrangement of atoms: Zn3B